Relaxed crystal structure (calculated, ±0.9 kcal/mol per atom)

### UO11
Space group P1 (No. 1), 12 atoms in the conventional cell
Cell: a = 3.981 Å, b = 6.103 Å, c = 8.424 Å, α = 74.26 °, β = 83.83 °, γ = 76.14 °
U ×1 at 0.1551 0.9823 0.9417; neighbours 11 O at 1.86–3.23 Å
O ×1 at 0.7517 0.0650 0.1294; neighbours 1 O at 1.39 Å, 2 U at 2.20–3.20 Å
O ×1 at 0.4214 0.0497 0.1033; neighbours 1 O at 1.39 Å, 2 U at 1.99–3.07 Å
O ×1 at 0.1840 0.6154 0.1159; neighbours 1 O at 1.31 Å, 1 U at 2.30 Å
O ×1 at 0.3959 0.5888 0.9897; neighbours 1 O at 1.31 Å, 1 U at 2.30 Å
O ×1 at 0.1995 0.2930 0.7175; neighbours 1 O at 1.31 Å, 1 U at 2.31 Å
O ×1 at 0.9845 0.3780 0.8258; neighbours 1 O at 1.31 Å, 1 U at 2.31 Å
O ×1 at 0.9829 0.2355 0.4020; neighbours 1 O at 1.21 Å
O ×1 at 0.6175 0.8232 0.5125; neighbours 1 O at 1.21 Å
O ×1 at 0.7867 0.9398 0.8428; neighbours 2 U at 1.86–2.54 Å
O ×1 at 0.7036 0.3686 0.3939; neighbours 1 O at 1.21 Å
O ×1 at 0.3952 0.7844 0.6186; neighbours 1 O at 1.21 Å, 1 U at 3.23 Å
Volume 191.1 Å³ per formula unit, formation energy -218 kcal/mol

Relaxed crystal structures (±0.04 eV per atom)

### U13O34
Space group Amm2 (No. 38), 94 atoms in the conventional cell
Cell: a = 4.129 Å, b = 50.899 Å, c = 6.765 Å
U ×4 at 0.0000 0.1537 0.9989
U ×4 at 0.0000 0.0739 0.0017
U ×4 at 0.0000 0.0399 0.5226
U ×4 at 0.0000 0.1172 0.5326
U ×4 at 0.0000 0.1915 0.4617
U ×2 at 0.0000 0.5000 0.5597
U ×4 at 0.0000 0.2659 0.4928
O ×4 at 0.0000 0.0774 0.6648
O ×4 at 0.0000 0.3837 0.3927
O ×4 at 0.0000 0.2206 0.6927
O ×4 at 0.0000 0.2697 0.8183
O ×4 at 0.0000 0.4598 0.7011
O ×4 at 0.5000 0.3091 0.9547
O ×4 at 0.0000 0.1603 0.6894
O ×4 at 0.0000 0.3083 0.5867
O ×4 at 0.5000 0.1182 0.5413
O ×4 at 0.5000 0.0405 0.5180
O ×4 at 0.5000 0.2342 0.9991
O ×4 at 0.0000 0.0304 0.8302
O ×4 at 0.0000 0.0932 0.2799
O ×4 at 0.0000 0.1500 0.3132
O ×4 at 0.5000 0.3466 0.5008
O ×2 at 0.5000 0.5000 0.5646
O ×4 at 0.5000 0.4263 0.4943
O ×2 at 0.0000 0.5000 0.9288
Volume 710.9 Å³ per formula unit, formation energy -161.88 eV per formula unit

### UO4
Space group I4/mmm (No. 139), 10 atoms in the conventional cell
Cell: a = 4.542 Å, c = 8.212 Å
U ×2 at 0.0000 0.0000 0.0000
O ×4 at 0.5000 0.5000 0.2832
O ×4 at 0.5000 0.0000 0.5000
Volume 84.7 Å³ per formula unit, formation energy -9.93 eV per formula unit

### V3UO10
Space group P-1 (No. 2), 28 atoms in the conventional cell
Cell: a = 6.932 Å, b = 6.965 Å, c = 8.749 Å, α = 101.99 °, β = 100.76 °, γ = 119.84 °
U ×2 at 0.3683 0.1179 0.7503
V ×2 at 0.8549 0.6147 0.7562
V ×2 at 0.6509 0.3804 0.3034
V ×2 at 0.0805 0.8351 0.1993
O ×2 at 0.5767 0.5341 0.7549
O ×2 at 0.7676 0.3068 0.7424
O ×2 at 0.9703 0.9326 0.7627
O ×2 at 0.1582 0.7073 0.7343
O ×2 at 0.7419 0.5050 0.5050
O ×2 at 0.0010 0.7330 0.9941
O ×2 at 0.4853 0.2241 0.9722
O ×2 at 0.2524 0.0161 0.5290
O ×2 at 0.1759 0.3426 0.7595
O ×2 at 0.5785 0.9090 0.7432
Volume 168.4 Å³ per formula unit, formation energy -36.94 eV per formula unit

### V2UO6
Space group P-31m (No. 162), 9 atoms in the conventional cell
Cell: a = 4.982 Å, c = 4.747 Å
U ×1 at 0.0000 0.0000 0.0000
V ×2 at 0.6667 0.3333 0.5000
O ×6 at 0.3473 0.3473 0.7286
Volume 102.0 Å³ per formula unit, formation energy -26.25 eV per formula unit

### V2U2O11
Space group P2_1/c (No. 14), 30 atoms in the conventional cell
Cell: a = 5.592 Å, b = 13.167 Å, c = 7.279 Å, β = 119.59 °
U ×4 at 0.8336 0.6780 0.1691
V ×4 at 0.8009 0.9274 0.1517
O ×4 at 0.9333 0.5066 0.2285
O ×4 at 0.8446 0.6589 0.4960
O ×2 at 0.5000 0.5000 0.5000
O ×4 at 0.7853 0.8449 0.3265
O ×4 at 0.1933 0.8063 0.7952
O ×4 at 0.4801 0.6507 0.0504
Volume 233.0 Å³ per formula unit, formation energy -42.09 eV per formula unit

### VUO5
Space group Pbcm (No. 57), 28 atoms in the conventional cell
Cell: a = 4.122 Å, b = 12.316 Å, c = 7.172 Å
U ×4 at 0.9869 0.4716 0.7500
V ×4 at 0.8852 0.7500 0.5000
O ×8 at 0.0171 0.3977 0.4580
O ×4 at 0.5121 0.9716 0.7500
O ×4 at 0.4998 0.7500 0.0000
O ×4 at 0.9809 0.7847 0.7500
Volume 91.0 Å³ per formula unit, formation energy -20.67 eV per formula unit

### U2WO8
Space group P2_12_12 (No. 18), 44 atoms in the conventional cell
Cell: a = 6.717 Å, b = 23.307 Å, c = 4.105 Å
U ×4 at 0.8046 0.3777 0.0011
U ×4 at 0.8366 0.2150 0.9992
W ×4 at 0.8296 0.0481 0.9081
O ×4 at 0.6432 0.4676 0.0186
O ×4 at 0.9345 0.1210 0.9911
O ×4 at 0.8431 0.2151 0.4993
O ×4 at 0.6616 0.2935 0.9992
O ×4 at 0.7996 0.3804 0.5011
O ×4 at 0.8383 0.0474 0.4850
O ×4 at 0.5343 0.1863 0.9994
O ×4 at 0.5720 0.0610 0.9841
Volume 160.7 Å³ per formula unit, formation energy -33.37 eV per formula unit

### YU2O6
Space group Immm (No. 71), 18 atoms in the conventional cell
Cell: a = 3.805 Å, b = 5.350 Å, c = 11.282 Å
Y ×2 at 0.5000 0.5000 0.0000
U ×4 at 0.0000 0.0000 0.1648
O ×4 at 0.0000 0.7573 0.0000
O ×8 at 0.5000 0.2465 0.1698
Volume 114.8 Å³ per formula unit, formation energy -34.54 eV per formula unit